# Relaxed crystal structure (calculated, machine-learned potential, ±0.7 kcal/mol per atom)

### Mg6AlVO8
Space group Amm2 (No. 38), 32 atoms in the conventional cell
Cell: a = 8.334 Å, b = 6.178 Å, c = 5.860 Å
Mg ×2 at 0.0000 0.0000 0.0016
Mg ×2 at 0.0000 0.0000 0.5037
Mg ×8 at 0.2502 0.7522 0.2521
Al ×2 at 0.5000 0.0000 0.0004
V ×2 at 0.5000 0.0000 0.5318
O ×4 at 0.2510 0.0000 0.0008
O ×4 at 0.2455 0.0000 0.5043
O ×4 at 0.5000 0.7951 0.2191
O ×4 at 0.0000 0.7509 0.2529
Volume 150.9 Å³ per formula unit, formation energy -1028 kcal/mol